## Relaxed crystal structure (computed, machine-learned potential, ±0.07 eV/atom)

### YU2Rh12B12
Space group P-4m2 (No. 115), 54 atoms in the conventional cell
Cell: a = 5.292 Å, c = 22.299 Å
Y ×2 at 0.5000 0.5000 0.8335
U ×2 at 0.0000 0.0000 0.3331
U ×1 at 0.0000 0.0000 0.0000
U ×1 at 0.5000 0.5000 0.5000
B ×4 at 0.8316 0.5000 0.3820
B ×4 at 0.8325 0.5000 0.7169
B ×4 at 0.8318 0.5000 0.0492
B ×4 at 0.0000 0.3325 0.5494
B ×4 at 0.0000 0.3303 0.8834
B ×4 at 0.0000 0.3306 0.2163
Rh ×4 at 0.2495 0.5000 0.2843
Rh ×4 at 0.2489 0.5000 0.6181
Rh ×4 at 0.2496 0.5000 0.9513
Rh ×4 at 0.0000 0.7488 0.4508
Rh ×4 at 0.0000 0.7506 0.7855
Rh ×4 at 0.0000 0.7504 0.1179
Volume 312.2 Å³ per formula unit, formation energy -0.511 eV/atom

* * *

## Relaxed crystal structure (±0.05 eV per atom)

### Mg6MoZn
Space group Amm2 (No. 38), 16 atoms in the conventional cell
Cell: a = 4.379 Å, b = 7.532 Å, c = 9.412 Å
Mg ×4 at 0.0000 0.2333 0.1160
Mg ×2 at 0.0000 0.5000 0.8993
Mg ×4 at 0.5000 0.2099 0.8860
Mg ×2 at 0.5000 0.5000 0.6748
Zn ×2 at 0.0000 0.5000 0.3066
Mo ×2 at 0.5000 0.5000 0.1154
Volume 155.2 Å³ per formula unit, formation energy 1.37 eV per formula unit